## Lowest-energy products of mixtures of solids, 0 K (computed)

2 EuCl3 + Pm ⟶ 2 EuCl2 + PmCl2   -497 ± 17 kJ/mol
MgBr2 + Tm ⟶ Mg + TmBr2   -88 ± 8 kJ/mol
3 IrSe2 + 4 Pm ⟶ 3 Ir + 2 Pm2Se3   -1820 ± 50 kJ/mol
CrI3 + SmI3: no products of lower energy found
ZrSe2 + Rb2Se: no products of lower energy found
HF + Re: no products of lower energy found


3 H2Se + 2 Y ⟶ 3 H2 + Y2Se3   -11.01 ± 0.6 eV
PrN + Ca: no products of lower energy found
PCl3 + Al ⟶ P + AlCl3   -4.06 ± 0.1 eV
SnS + 2 Rb ⟶ Sn + Rb2S   -2.57 ± 0.14 eV
IrSe2 + 2 Re ⟶ ReIr + ReSe2   -0.57 ± 0.19 eV
USe3 + Tm2Se3: no products of lower energy found


OsS2 + Tb2S3: no products of lower energy found
ThO2 + K2O = K2ThO3   −18 ± 2 kcal/mol
YbF3 + NiF2: no products of lower energy found


3 WO2 + 4 Lu -> 3 W + 2 Lu2O3   -21.30 ± 0.3 eV
ScI3 + Hg: no products of lower energy found


La2Te3 + Na2Te: no products of lower energy found
MoCl6 + 2 Ce = Mo + 2 CeCl3   -381 ± 4 kcal/mol
2 SnCl2 + Hf = 2 Sn + HfCl4   -80 ± 3 kcal/mol
AcCl3 + NiCl2: no products of lower energy found
BF3 + Xe: no products of lower energy found
9 Dy2Se3 + 2 As2Se3 = 4 As + 3 Dy6Se11   -11 ± 40 kcal/mol
Lu2S3 + Ce2S3 = 2 CeLuS3   -7 ± 5 kcal/mol
6 PbF4 + 4 Rh = RhF3 + 3 Pb2RhF7   -309 ± 15 kcal/mol


InBr3 + RhBr3: no products of lower energy found

PCl3 + TiCl4: no products of lower energy found